Relaxed crystal structures (computed, from a machine-learned potential, ±5 kJ/mol per atom)

### LaRuAsO
Space group C2/m (No. 12), 16 atoms in the conventional cell
Cell: a = 15.202 Å, b = 4.554 Å, c = 4.485 Å, β = 104.56 °
La ×4 at 0.1324 0.5000 0.8739; neighbours 3 O at 2.48–2.54 Å, 6 Ru at 3.29–3.57 Å
As ×4 at 0.3109 0.5000 0.5672; neighbours 1 O at 1.84 Å, 1 Ru at 2.36 Å
Ru ×4 at 0.4711 0.5000 0.7245; neighbours 1 As at 2.36 Å, 2 Ru at 2.39–2.41 Å, 6 La at 3.29–3.57 Å
O ×4 at 0.2038 0.0000 0.8520; neighbours 1 As at 1.84 Å, 3 La at 2.48–2.54 Å
Volume 75.1 Å³ per formula unit, formation energy -412 kJ/mol

### La4As2S6O3
Space group Iba2 (No. 45), 60 atoms in the conventional cell
Cell: a = 12.034 Å, b = 19.002 Å, c = 5.826 Å
La ×8 at 0.6094 0.7221 0.0009; neighbours 2 O at 2.31–2.34 Å, 6 S at 3.00–3.13 Å
La ×8 at 0.6020 0.4253 0.0017; neighbours 4 O at 2.36–2.47 Å, 5 S at 3.03–3.67 Å
As ×8 at 0.1237 0.6044 0.6106; neighbours 3 S at 2.24–2.30 Å
S ×8 at 0.6317 0.2207 0.0032; neighbours 1 As at 2.30 Å, 4 La at 3.10–3.13 Å
S ×8 at 0.1586 0.3768 0.4832; neighbours 1 As at 2.24 Å, 2 La at 3.00–3.03 Å
S ×8 at 0.7028 0.5756 0.0014; neighbours 1 As at 2.25 Å, 5 La at 3.00–3.67 Å
O ×8 at 0.5002 0.6561 0.2553; neighbours 4 La at 2.31–2.47 Å
O ×4 at 0.5000 0.5000 0.2573; neighbours 4 La at 2.36–2.40 Å
Volume 333.0 Å³ per formula unit, formation energy -3260 kJ/mol

### ZnLa2As2O
Space group C2/m (No. 12), 12 atoms in the conventional cell
Cell: a = 6.907 Å, b = 4.311 Å, c = 9.062 Å, β = 96.53 °
La ×4 at 0.8152 0.0000 0.1613; neighbours 3 O at 2.48–2.97 Å, 3 As at 2.87–2.92 Å, 3 Zn at 3.85–3.96 Å
Zn ×2 at 0.5000 0.0000 0.5000; neighbours 6 As at 2.46–2.95 Å, 6 La at 3.85–3.96 Å
As ×4 at 0.8155 0.0000 0.6572; neighbours 3 Zn at 2.46–2.95 Å, 3 La at 2.87–2.92 Å
O ×2 at 0.5000 0.0000 0.0000; neighbours 6 La at 2.48–2.97 Å
Volume 134.0 Å³ per formula unit, formation energy -830 kJ/mol

### LaPdAs
Space group P6_3/mmc (No. 194), 6 atoms in the conventional cell
Cell: a = 4.372 Å, c = 7.895 Å
La ×2 at 0.0000 0.0000 0.5000; neighbours 6 Pd at 3.20 Å, 6 As at 3.20 Å, 8 La at 3.95–4.37 Å
As ×2 at 0.6667 0.3333 0.2500; neighbours 3 Pd at 2.52 Å, 6 La at 3.20 Å
Pd ×2 at 0.3333 0.6667 0.2500; neighbours 3 As at 2.52 Å, 6 La at 3.20 Å
Volume 65.3 Å³ per formula unit, formation energy -400 kJ/mol

### LaPd2As2
Space group I4/mmm (No. 139), 10 atoms in the conventional cell
Cell: a = 4.293 Å, c = 10.277 Å
La ×2 at 0.0000 0.0000 0.0000; neighbours 10 As at 3.28–3.90 Å, 8 Pd at 3.35 Å, 4 La at 4.29 Å
As ×4 at 0.5000 0.5000 0.8796; neighbours 1 As at 2.48 Å, 4 Pd at 2.53 Å, 5 La at 3.28–3.90 Å
Pd ×4 at 0.0000 0.5000 0.7500; neighbours 4 As at 2.53 Å, 4 Pd at 3.04 Å, 4 La at 3.35 Å
Volume 94.7 Å³ per formula unit, formation energy -490 kJ/mol

### LaRh2As2
Space group P4/nmm (No. 129), 10 atoms in the conventional cell, origin choice 2
Cell: a = 4.280 Å, c = 9.909 Å
La ×2 at 0.7500 0.7500 0.2553; neighbours 9 As at 3.23–3.88 Å, 9 Rh at 3.28–3.58 Å, 4 La at 4.28 Å
As ×2 at 0.7500 0.2500 0.5000; neighbours 4 Rh at 2.43 Å, 4 La at 3.23 Å
As ×2 at 0.7500 0.7500 0.8634; neighbours 5 Rh at 2.44–2.53 Å, 5 La at 3.25–3.88 Å
Rh ×2 at 0.7500 0.2500 0.0000; neighbours 4 As at 2.53 Å, 4 Rh at 3.03 Å, 4 La at 3.31 Å
Rh ×2 at 0.7500 0.7500 0.6169; neighbours 5 As at 2.43 Å, 5 La at 3.28–3.58 Å
Volume 90.8 Å³ per formula unit, formation energy -509 kJ/mol

### LaRhAs
Space group I4_1md (No. 109), 12 atoms in the conventional cell
Cell: a = 4.175 Å, c = 14.847 Å
La ×4 at 0.0000 0.0000 0.1689; neighbours 6 As at 3.19–3.26 Å, 6 Rh at 3.20–3.23 Å, 8 La at 4.18–4.26 Å
As ×4 at 0.5000 0.5000 0.2502; neighbours 3 Rh at 2.44 Å, 6 La at 3.19–3.26 Å
Rh ×4 at 0.5000 0.0000 0.3351; neighbours 3 As at 2.44 Å, 6 La at 3.20–3.23 Å
Volume 64.7 Å³ per formula unit, formation energy -353 kJ/mol

### LaAsS
Space group Pnma (No. 62), 12 atoms in the conventional cell
Cell: a = 17.598 Å, b = 3.946 Å, c = 4.040 Å
La ×4 at 0.1458 0.7500 0.2733; neighbours 5 S at 2.90–2.96 Å, 4 As at 3.17–3.30 Å
As ×4 at 0.4978 0.2500 0.2987; neighbours 2 As at 2.56 Å, 4 La at 3.17–3.30 Å
S ×4 at 0.3141 0.7500 0.2709; neighbours 5 La at 2.90–2.96 Å
Volume 70.1 Å³ per formula unit, formation energy -546 kJ/mol